Relaxed crystal structure (calculated, machine-learned potential, ±0.03 eV/atom)

### Ba6Cu12Pr2YO24
Space group C2/m (No. 12), 90 atoms in the conventional cell
Cell: a = 8.632 Å, b = 27.143 Å, c = 5.465 Å, β = 108.26 °
Ba ×4 at 0.0000 0.1352 0.0000; neighbours 10 O at 2.75–2.96 Å
Ba ×8 at 0.6667 0.1361 0.3333; neighbours 10 O at 2.74–2.98 Å
Pr ×4 at 0.3320 0.0000 0.6661; neighbours 8 O at 2.43–2.46 Å
Y ×2 at 0.0000 0.0000 0.0000; neighbours 8 O at 2.39 Å
Cu ×8 at 0.1678 0.4367 0.8338; neighbours 5 O at 1.94–2.24 Å
Cu ×4 at 0.5000 0.4372 0.5000; neighbours 5 O at 1.94–2.25 Å
Cu ×8 at 0.1670 0.2868 0.8332; neighbours 4 O at 1.83–1.94 Å
Cu ×4 at 0.5000 0.2869 0.5000; neighbours 4 O at 1.83–1.94 Å
O ×4 at 0.0000 0.4446 0.0000; neighbours 2 Cu at 1.95 Å, 2 Pr at 2.46 Å, 2 Ba at 2.92 Å
O ×8 at 0.6637 0.4463 0.3279; neighbours 2 Cu at 1.94 Å, 1 Y at 2.40 Å, 1 Pr at 2.44 Å, 2 Ba at 2.92–2.98 Å
O ×8 at 0.1637 0.0535 0.8359; neighbours 2 Cu at 1.95 Å, 1 Y at 2.39 Å, 1 Pr at 2.43 Å, 2 Ba at 2.92–2.98 Å
O ×4 at 0.5000 0.0551 0.5000; neighbours 2 Cu at 1.95 Å, 2 Pr at 2.45 Å, 2 Ba at 2.92 Å
O ×8 at 0.1667 0.3542 0.8332; neighbours 2 Cu at 1.83–2.24 Å, 4 Ba at 2.74 Å
O ×4 at 0.5000 0.3543 0.5000; neighbours 2 Cu at 1.83–2.25 Å, 4 Ba at 2.74 Å
O ×8 at 0.1670 0.2179 0.8330; neighbours 3 Cu at 1.87–1.94 Å, 2 Ba at 2.94–2.96 Å
O ×4 at 0.5000 0.2180 0.5000; neighbours 3 Cu at 1.87–1.94 Å, 2 Ba at 2.94 Å
Volume 607.9 Å³ per formula unit, formation energy -1.929 eV/atom


Relaxed crystal structures (±5 kJ/mol per atom)

### FeS2O8
Space group P1 (No. 1), 33 atoms in the conventional cell
Cell: a = 8.104 Å, b = 8.339 Å, c = 8.700 Å, α = 92.68 °, β = 116.11 °, γ = 118.41 °
Fe ×1 at 0.2706 0.6434 0.9200; neighbours 6 O at 1.93–2.09 Å
Fe ×1 at 0.6995 0.3563 0.0647; neighbours 6 O at 1.86–2.14 Å
Fe ×1 at 0.3154 0.1586 0.4551; neighbours 6 O at 1.92–2.08 Å
S ×1 at 0.4709 0.9467 0.7378; neighbours 4 O at 1.44–1.52 Å
S ×1 at 0.7846 0.5259 0.7650; neighbours 4 O at 1.42–1.50 Å
S ×1 at 0.2104 0.2528 0.7476; neighbours 4 O at 1.41–1.50 Å
S ×1 at 0.7913 0.7697 0.2341; neighbours 4 O at 1.44–1.53 Å
S ×1 at 0.2200 0.4571 0.2569; neighbours 4 O at 1.44–1.51 Å
S ×1 at 0.5068 0.0370 0.2429; neighbours 4 O at 1.43–1.49 Å
O ×1 at 0.3627 0.8887 0.0609; neighbours 1 S at 1.49 Å, 1 Fe at 1.94 Å
O ×1 at 0.5984 0.7241 0.0676; neighbours 1 S at 1.44 Å, 1 Fe at 2.09 Å
O ×1 at 0.6566 0.9904 0.7075; neighbours 1 S at 1.52 Å
O ×1 at 0.2412 0.5174 0.1110; neighbours 1 S at 1.44 Å, 1 Fe at 2.05 Å
O ×1 at 0.3084 0.9696 0.5982; neighbours 1 S at 1.45 Å, 1 Fe at 2.05 Å
O ×1 at 0.3650 0.7562 0.7507; neighbours 1 S at 1.44 Å, 1 Fe at 2.02 Å
O ×1 at 0.9900 0.6106 0.7615; neighbours 1 S at 1.48 Å, 1 Fe at 1.94 Å
O ×1 at 0.6984 0.6421 0.7398; neighbours 1 S at 1.42 Å
O ×1 at 0.1521 0.3907 0.7746; neighbours 1 S at 1.48 Å, 1 Fe at 1.93 Å
O ×1 at 0.9784 0.9580 0.2784; neighbours 1 S at 1.44 Å, 1 Fe at 2.08 Å
O ×1 at 0.7494 0.7469 0.3892; neighbours 1 S at 1.53 Å
O ×1 at 0.3345 0.6282 0.4192; neighbours 1 S at 1.51 Å
O ×1 at 0.6274 0.3313 0.6224; neighbours 1 S at 1.50 Å, 1 Fe at 1.92 Å
O ×1 at 0.2333 0.2675 0.5873; neighbours 1 S at 1.49 Å, 1 Fe at 1.93 Å
O ×1 at 0.0606 0.0637 0.7325; neighbours 1 S at 1.41 Å
O ×1 at 0.8401 0.6200 0.2373; neighbours 1 S at 1.48 Å, 1 Fe at 2.05 Å
O ×1 at 0.2999 0.3329 0.3006; neighbours 1 S at 1.45 Å, 1 Fe at 2.03 Å
O ×1 at 0.9994 0.3724 0.2299; neighbours 1 S at 1.47 Å, 1 Fe at 2.14 Å
O ×1 at 0.6036 0.2284 0.2159; neighbours 1 S at 1.49 Å, 1 Fe at 1.93 Å
O ×1 at 0.6725 0.0118 0.3682; neighbours 1 S at 1.43 Å
O ×1 at 0.8452 0.4909 0.9436; neighbours 1 S at 1.50 Å, 1 Fe at 1.93 Å
O ×1 at 0.3550 0.0229 0.3009; neighbours 1 S at 1.48 Å, 1 Fe at 1.94 Å
O ×1 at 0.4383 0.3359 0.9078; neighbours 1 S at 1.50 Å, 1 Fe at 1.86 Å
O ×1 at 0.6156 0.0995 0.9140; neighbours 1 S at 1.47 Å, 1 Fe at 2.08 Å
Volume 146.4 Å³ per formula unit, formation energy -1385 kJ/mol

---

### NiSb2O6
Space group P4_2/mnm (No. 136), 18 atoms in the conventional cell
Cell: a = 4.628 Å, c = 9.199 Å
Ni ×2 at 0.0000 0.0000 0.0000; neighbours 6 O at 2.03–2.04 Å
Sb ×4 at 0.0000 0.0000 0.6676; neighbours 6 O at 1.97–1.98 Å
O ×4 at 0.6904 0.3096 0.0000; neighbours 2 Sb at 1.98 Å, 1 Ni at 2.03 Å
O ×8 at 0.6979 0.3021 0.6717; neighbours 2 Sb at 1.97 Å, 1 Ni at 2.04 Å
Volume 98.5 Å³ per formula unit, formation energy -1411 kJ/mol
Same arrangement of atoms: MnTa2O6, Ga2WO6, Ga2TeO6, FeSb2O6

---

### MgCoTiV4O12
Space group C2 (No. 5), 38 atoms in the conventional cell
Cell: a = 10.630 Å, b = 9.171 Å, c = 5.443 Å, β = 103.51 °
Mg ×2 at 0.5000 0.0639 0.5000; neighbours 6 O at 2.04–2.14 Å
Ti ×2 at 0.5000 0.3994 0.5000; neighbours 6 O at 1.89–2.12 Å
V ×4 at 0.2925 0.9197 0.9069; neighbours 4 O at 1.70–1.75 Å
V ×4 at 0.2504 0.1191 0.3613; neighbours 5 O at 1.85–2.08 Å
Co ×2 at 0.5000 0.5971 0.0000; neighbours 6 O at 1.97–2.28 Å
O ×4 at 0.1295 0.9368 0.8541; neighbours 1 V at 1.70 Å, 1 Ti at 2.12 Å, 1 Co at 2.28 Å
O ×4 at 0.3399 0.7394 0.9433; neighbours 2 V at 1.73–2.04 Å, 1 Co at 2.11 Å
O ×4 at 0.0871 0.0462 0.3499; neighbours 1 V at 1.85 Å, 1 Ti at 1.92 Å, 1 Co at 1.97 Å
O ×4 at 0.3454 0.9870 0.6569; neighbours 2 V at 1.70–2.08 Å, 1 Mg at 2.14 Å
O ×4 at 0.3600 0.0148 0.1859; neighbours 2 V at 1.75–1.92 Å, 1 Mg at 2.04 Å
O ×4 at 0.3804 0.2498 0.5157; neighbours 1 V at 1.87 Å, 1 Ti at 1.89 Å, 1 Mg at 2.14 Å
Volume 258.0 Å³ per formula unit, formation energy -4395 kJ/mol

---

### MgTiO2
Space group R3m (No. 160), 12 atoms in the conventional cell
Cell: a = 2.845 Å, c = 16.296 Å
Mg ×3 at 0.6667 0.3333 0.1650; neighbours 6 O at 2.06–2.11 Å
Ti ×3 at 0.0000 0.0000 0.0012; neighbours 6 O at 2.17 Å, 6 Ti at 2.85 Å
O ×3 at 0.3333 0.6667 0.2460; neighbours 3 Mg at 2.11 Å, 3 Ti at 2.19 Å
O ×3 at 0.3333 0.6667 0.0882; neighbours 3 Mg at 2.06 Å, 3 Ti at 2.17 Å
Volume 38.1 Å³ per formula unit, formation energy -1010 kJ/mol
Same arrangement of atoms: LiVO2

---

### CoH7C3NO6
Space group C2 (No. 5), 72 atoms in the conventional cell
Cell: a = 12.258 Å, b = 7.382 Å, c = 8.248 Å, β = 91.30 °
Co ×4 at 0.6706 0.0077 0.2504; neighbours 6 O at 2.07–2.12 Å
H ×4 at 0.7902 0.1943 0.9723; neighbours 1 C at 1.09 Å
H ×2 at 0.5000 0.1000 0.0000; neighbours 1 C at 1.10 Å
H ×4 at 0.2218 0.8325 0.4552; neighbours 1 C at 1.09 Å
H ×2 at 0.5000 0.9161 0.5000; neighbours 1 C at 1.09 Å
H ×4 at 0.5631 0.4342 0.1652; neighbours 1 N at 1.03 Å
H ×4 at 0.9386 0.0127 0.2146; neighbours 1 N at 1.02 Å
H ×4 at 0.4463 0.6044 0.7012; neighbours 1 N at 1.03 Å
H ×4 at 0.4842 0.3890 0.6587; neighbours 1 N at 1.02 Å
C ×4 at 0.2191 0.7810 0.9903; neighbours 1 H at 1.09 Å, 2 O at 1.26 Å
C ×2 at 0.5000 0.9516 0.0000; neighbours 1 H at 1.10 Å, 2 O at 1.26 Å
C ×4 at 0.2867 0.7361 0.4868; neighbours 1 H at 1.09 Å, 2 O at 1.26 Å
C ×2 at 0.5000 0.0643 0.5000; neighbours 1 H at 1.09 Å, 2 O at 1.26 Å
N ×4 at 0.0167 0.9891 0.2552; neighbours 4 H at 1.02 Å
O ×4 at 0.6585 0.2453 0.1073; neighbours 1 C at 1.26 Å, 1 Co at 2.12 Å
O ×4 at 0.5566 0.8723 0.1070; neighbours 1 C at 1.26 Å, 1 Co at 2.07 Å
O ×4 at 0.7970 0.9109 0.1056; neighbours 1 C at 1.26 Å, 1 Co at 2.10 Å
O ×4 at 0.3447 0.7705 0.6110; neighbours 1 C at 1.26 Å, 1 Co at 2.10 Å
O ×4 at 0.4426 0.1444 0.6023; neighbours 1 C at 1.26 Å, 1 Co at 2.12 Å
O ×4 at 0.2011 0.0991 0.6011; neighbours 1 C at 1.26 Å, 1 Co at 2.08 Å
Volume 186.6 Å³ per formula unit, formation energy -1584 kJ/mol

---

### CaScIn2
Space group Amm2 (No. 38), 8 atoms in the conventional cell
Cell: a = 3.560 Å, b = 7.275 Å, c = 7.582 Å
Ca ×2 at 0.5000 0.5000 0.3882; neighbours 8 In at 3.17 Å, 2 Ca at 3.56 Å, 4 Sc at 3.60–3.98 Å
Sc ×2 at 0.5000 0.0000 0.3634; neighbours 8 In at 3.16–3.19 Å, 2 Sc at 3.56 Å, 4 Ca at 3.60–3.98 Å
In ×4 at 0.0000 0.7355 0.1242; neighbours 4 Sc at 3.16–3.19 Å, 4 Ca at 3.17 Å, 1 In at 3.43 Å
Volume 98.2 Å³ per formula unit, formation energy -163 kJ/mol